## Relaxed crystal structures (computed, ±0.05 eV/atom)

NaBSiO4
Space group P6_3 (No. 173), 126 atoms in the conventional cell
Cell: a = 13.821 Å, c = 7.658 Å
Na ×6 at 0.3256 0.0137 0.0008; neighbours 7 O at 2.25–3.03 Å
Na ×6 at 0.6541 0.6661 0.5691; neighbours 6 O at 2.29–2.59 Å
Na ×2 at 0.3333 0.6667 0.0239; neighbours 12 O at 2.54–2.99 Å
Na ×2 at 0.0000 0.0000 0.5508; neighbours 12 O at 2.53–2.97 Å
Na ×2 at 0.3333 0.6667 0.5262; neighbours 12 O at 2.52–3.02 Å
Si ×6 at 0.7626 0.2117 0.7407; neighbours 4 O at 1.61 Å
Si ×6 at 0.7827 0.9043 0.8321; neighbours 4 O at 1.62 Å
Si ×6 at 0.5451 0.1146 0.2469; neighbours 4 O at 1.62 Å
B ×6 at 0.4540 0.8866 0.3658; neighbours 4 O at 1.46–1.48 Å
B ×6 at 0.7655 0.2129 0.3651; neighbours 4 O at 1.46–1.48 Å
B ×6 at 0.0982 0.8795 0.2091; neighbours 4 O at 1.46–1.48 Å
O ×6 at 0.4551 0.7964 0.2662; neighbours 1 B at 1.47 Å, 1 Si at 1.62 Å, 2 Na at 2.54–2.64 Å
O ×6 at 0.8698 0.5291 0.8668; neighbours 1 B at 1.46 Å, 1 Si at 1.62 Å, 2 Na at 2.29–3.02 Å
O ×6 at 0.8660 0.6624 0.2872; neighbours 1 B at 1.48 Å, 1 Si at 1.62 Å, 2 Na at 2.42–2.50 Å
O ×6 at 0.8698 0.9914 0.3122; neighbours 1 B at 1.46 Å, 1 Si at 1.62 Å, 3 Na at 2.53–3.03 Å
O ×6 at 0.1189 0.6082 0.5463; neighbours 1 B at 1.48 Å, 1 Si at 1.62 Å, 2 Na at 2.25–2.66 Å
O ×6 at 0.5356 0.9958 0.2920; neighbours 1 B at 1.47 Å, 1 Si at 1.62 Å, 2 Na at 2.41–2.55 Å
O ×6 at 0.7876 0.9455 0.0310; neighbours 1 B at 1.48 Å, 1 Si at 1.62 Å, 2 Na at 2.30–2.65 Å
O ×6 at 0.1988 0.3283 0.2846; neighbours 1 B at 1.47 Å, 1 Si at 1.62 Å, 2 Na at 2.29–2.59 Å
O ×6 at 0.8256 0.5477 0.5423; neighbours 1 B at 1.47 Å, 1 Si at 1.61 Å, 2 Na at 2.36–2.67 Å
O ×6 at 0.3264 0.4638 0.8718; neighbours 1 B at 1.47 Å, 1 Si at 1.62 Å, 2 Na at 2.46–2.99 Å
O ×6 at 0.3244 0.7883 0.7631; neighbours 1 B at 1.46 Å, 1 Si at 1.63 Å, 2 Na at 2.52–2.65 Å
O ×6 at 0.1943 0.9933 0.2035; neighbours 1 B at 1.47 Å, 1 Si at 1.62 Å, 2 Na at 2.30–2.97 Å
Volume 70.4 Å³ per formula unit, formation energy -2.868 eV/atom

---

Nb6UO16
Space group P1 (No. 1), 23 atoms in the conventional cell
Cell: a = 4.956 Å, b = 7.495 Å, c = 8.893 Å, α = 81.24 °, β = 88.70 °, γ = 84.72 °
U ×1 at 0.9472 0.2415 0.0376; neighbours 8 O at 2.14–2.84 Å
Nb ×1 at 0.4295 0.9065 0.1902; neighbours 6 O at 1.87–2.16 Å, 1 Nb at 2.78 Å
Nb ×1 at 0.5596 0.2202 0.4692; neighbours 5 O at 1.80–2.19 Å
Nb ×1 at 0.0400 0.4484 0.6842; neighbours 6 O at 1.82–2.25 Å
Nb ×1 at 0.0027 0.5445 0.2861; neighbours 6 O at 1.81–2.30 Å
Nb ×1 at 0.4940 0.7765 0.4988; neighbours 5 O at 1.84–2.09 Å, 1 Nb at 2.78 Å
Nb ×1 at 0.5200 0.0292 0.8452; neighbours 6 O at 1.80–2.82 Å
O ×1 at 0.5135 0.1408 0.0504; neighbours 2 Nb at 2.06–2.12 Å, 2 U at 2.34–2.84 Å
O ×1 at 0.0815 0.0206 0.2089; neighbours 1 Nb at 1.87 Å, 1 U at 2.14 Å
O ×1 at 0.5936 0.0062 0.3641; neighbours 3 Nb at 1.97–2.04 Å
O ×1 at 0.2228 0.3546 0.4726; neighbours 3 Nb at 1.87–2.25 Å
O ×1 at 0.7639 0.2713 0.6197; neighbours 3 Nb at 1.80–2.82 Å
O ×1 at 0.7447 0.3449 0.3030; neighbours 2 Nb at 1.89–2.04 Å, 1 U at 2.74 Å
O ×1 at 0.8260 0.4726 0.8507; neighbours 1 Nb at 1.82 Å, 1 U at 2.26 Å
O ×1 at 0.2570 0.2561 0.8003; neighbours 2 Nb at 1.90–2.04 Å, 1 U at 2.58 Å
O ×1 at 0.7610 0.7218 0.1946; neighbours 2 Nb at 1.81–2.05 Å
O ×1 at 0.1723 0.4443 0.1327; neighbours 1 Nb at 1.81 Å, 1 U at 2.24 Å
O ×1 at 0.2553 0.6390 0.6550; neighbours 2 Nb at 1.84–2.03 Å
O ×1 at 0.2666 0.6939 0.3478; neighbours 3 Nb at 1.94–2.16 Å
O ×1 at 0.7988 0.6148 0.5077; neighbours 3 Nb at 1.84–2.30 Å
O ×1 at 0.4698 0.9842 0.6330; neighbours 3 Nb at 1.99–2.19 Å
O ×1 at 0.8776 0.0287 0.8747; neighbours 1 Nb at 1.80 Å, 1 U at 2.36 Å
O ×1 at 0.4026 0.8394 0.9736; neighbours 2 Nb at 1.81–2.07 Å
Volume 325.1 Å³ per formula unit, formation energy -2.763 eV/atom

---

Li2Mn4Si4O13
Space group P-1 (No. 2), 46 atoms in the conventional cell
Cell: a = 6.891 Å, b = 7.947 Å, c = 10.236 Å, α = 68.13 °, β = 80.73 °, γ = 77.92 °
Li ×2 at 0.7734 0.5130 0.8812; neighbours 5 O at 1.99–2.42 Å
Li ×2 at 0.2789 0.9470 0.5770; neighbours 4 O at 1.81–2.45 Å
Mn ×2 at 0.0825 0.1921 0.9945; neighbours 6 O at 2.11–2.39 Å
Mn ×2 at 0.5742 0.1952 0.9886; neighbours 6 O at 2.10–2.28 Å
Mn ×2 at 0.5824 0.5501 0.6184; neighbours 6 O at 2.15–2.23 Å
Mn ×2 at 0.0774 0.5635 0.6139; neighbours 6 O at 2.13–2.51 Å
Si ×2 at 0.2723 0.5790 0.8272; neighbours 4 O at 1.63–1.65 Å
Si ×2 at 0.7274 0.8628 0.7124; neighbours 4 O at 1.60–1.64 Å
Si ×2 at 0.3799 0.1521 0.7109; neighbours 4 O at 1.60–1.66 Å
Si ×2 at 0.9347 0.1587 0.7114; neighbours 4 O at 1.61–1.63 Å
O ×2 at 0.8720 0.1108 0.8783; neighbours 1 Si at 1.61 Å, 3 Mn at 2.25–2.34 Å
O ×2 at 0.2128 0.6944 0.9338; neighbours 1 Si at 1.63 Å, 1 Li at 1.99 Å, 2 Mn at 2.18–2.23 Å
O ×2 at 0.5004 0.4650 0.8466; neighbours 1 Si at 1.64 Å, 1 Li at 2.10 Å, 2 Mn at 2.10–2.19 Å
O ×2 at 0.0995 0.4551 0.8417; neighbours 1 Si at 1.65 Å, 2 Mn at 2.11–2.18 Å, 1 Li at 2.20 Å
O ×2 at 0.7134 0.7694 0.8813; neighbours 1 Si at 1.60 Å, 1 Li at 1.99 Å, 2 Mn at 2.18–2.23 Å
O ×2 at 0.3914 0.0977 0.8773; neighbours 1 Si at 1.60 Å, 3 Mn at 2.20–2.39 Å
O ×2 at 0.8703 0.3703 0.6124; neighbours 1 Si at 1.62 Å, 3 Mn at 2.16–2.31 Å
O ×2 at 0.4063 0.3565 0.6082; neighbours 1 Si at 1.60 Å, 3 Mn at 2.15–2.51 Å
O ×2 at 0.2818 0.7019 0.6575; neighbours 1 Si at 1.64 Å, 1 Li at 1.81 Å, 2 Mn at 2.15–2.23 Å
O ×2 at 0.7880 0.7142 0.6362; neighbours 1 Si at 1.60 Å, 2 Mn at 2.13–2.19 Å, 1 Li at 2.42 Å
O ×2 at 0.1728 0.1114 0.6836; neighbours 2 Si at 1.61 Å, 1 Li at 1.96 Å
O ×2 at 0.5204 0.9945 0.6512; neighbours 2 Si at 1.64–1.66 Å, 2 Li at 2.09–2.45 Å
O ×2 at 0.8754 0.0154 0.6507; neighbours 2 Si at 1.63 Å
Volume 253.3 Å³ per formula unit, formation energy -2.745 eV/atom

---

Na4Ca2Ga2SiS5O24
Space group P1 (No. 1), 114 atoms in the conventional cell
Cell: a = 8.749 Å, b = 8.785 Å, c = 22.293 Å, α = 91.44 °, β = 90.80 °, γ = 119.46 °
Na: neighbours 5 to 9 O at 2.16–3.03 Å
Ca: neighbours 6 to 7 O at 2.19–3.08 Å
Ga: neighbours 4 to 6 O at 1.78–2.30 Å
Si: neighbours 4 O at 1.59–1.67 Å
S: neighbours 4 O at 1.43–1.52 Å
O: neighbours 0 to 1 S at 1.43–1.52 Å, 0 to 2 Ca at 2.19–3.08 Å, 0 to 3 Na at 2.16–3.03 Å, 0 to 1 Ga at 1.78–2.30 Å, 0 to 1 Si at 1.59–1.67 Å
Volume 497.0 Å³ per formula unit, formation energy -2.183 eV/atom

---

Na3Y2Nb2SiP5O24
Space group P1 (No. 1), 111 atoms in the conventional cell
Cell: a = 8.869 Å, b = 8.894 Å, c = 22.613 Å, α = 89.57 °, β = 89.63 °, γ = 60.56 °
Na: neighbours 5 to 8 O at 2.24–3.00 Å
Y: neighbours 6 O at 2.09–2.27 Å
Nb: neighbours 6 O at 1.85–2.13 Å
Si: neighbours 4 O at 1.56–1.71 Å
P: neighbours 4 O at 1.48–1.61 Å
O: neighbours 0 to 1 P at 1.48–1.61 Å, 0 to 1 Nb at 1.85–2.13 Å, 0 to 2 Na at 2.24–3.00 Å, 0 to 1 Si at 1.56–1.71 Å, 0 to 1 Y at 2.09–2.27 Å
Volume 517.8 Å³ per formula unit, formation energy -2.864 eV/atom

---

CaAg2Sn
Space group Fm-3m (No. 225), 16 atoms in the conventional cell
Cell: a = 6.947 Å
Ca ×4 at 0.0000 0.5000 0.0000; neighbours 8 Ag at 3.01 Å, 6 Sn at 3.47 Å
Ag ×8 at 0.2500 0.7500 0.7500; neighbours 4 Ca at 3.01 Å, 4 Sn at 3.01 Å, 6 Ag at 3.47 Å
Sn ×4 at 0.0000 0.5000 0.5000; neighbours 8 Ag at 3.01 Å, 6 Ca at 3.47 Å
Volume 83.8 Å³ per formula unit, formation energy -0.338 eV/atom

---

TmFe6Sn6
Space group P6/mmm (No. 191), 13 atoms in the conventional cell
Cell: a = 5.377 Å, c = 8.862 Å
Tm ×1 at 0.0000 0.0000 0.0000; neighbours 8 Sn at 2.98–3.10 Å, 12 Fe at 3.47 Å
Fe ×6 at 0.5000 0.0000 0.7529; neighbours 6 Sn at 2.68–2.80 Å, 4 Fe at 2.69 Å, 2 Tm at 3.47 Å
Sn ×2 at 0.3333 0.6667 0.0000; neighbours 6 Fe at 2.68 Å, 3 Sn at 3.10 Å, 3 Tm at 3.10 Å
Sn ×2 at 0.3333 0.6667 0.5000; neighbours 6 Fe at 2.73 Å, 9 Sn at 3.10–3.43 Å
Sn ×2 at 0.0000 0.0000 0.6635; neighbours 6 Fe at 2.80 Å, 7 Sn at 2.90–3.43 Å, 1 Tm at 2.98 Å
Volume 221.9 Å³ per formula unit, formation energy -0.162 eV/atom

---

NaPd2In
Space group Cm (No. 8), 8 atoms in the conventional cell
Cell: a = 10.035 Å, b = 2.962 Å, c = 4.721 Å, β = 105.33 °
Na ×2 at 0.7381 0.0000 0.1919; neighbours 7 Pd at 2.75–2.86 Å, 2 Na at 2.96 Å, 4 In at 3.17–3.24 Å
In ×2 at 0.0174 0.5000 0.5629; neighbours 7 Pd at 2.77–2.83 Å, 2 In at 2.96 Å, 4 Na at 3.17–3.24 Å
Pd ×2 at 0.7591 0.5000 0.7000; neighbours 3 In at 2.77–2.83 Å, 4 Na at 2.78–2.81 Å, 4 Pd at 2.84–2.96 Å
Pd ×2 at 0.9859 0.0000 0.0451; neighbours 3 Na at 2.75–2.86 Å, 4 In at 2.80 Å, 4 Pd at 2.84–2.96 Å
Volume 67.7 Å³ per formula unit, formation energy -0.366 eV/atom